Crystal structures (calculated, machine-learned potential, ±0.05 eV/atom)

Ti2MnRu
Space group Fm-3m (No. 225), 16 atoms in the conventional cell
Cell: a = 6.065 Å
Ti ×8; neighbours 4 Ru at 2.63 Å, 4 Mn at 2.63 Å, 6 Ti at 3.03 Å
Mn ×4; neighbours 8 Ti at 2.63 Å, 6 Ru at 3.03 Å
Ru ×4; neighbours 8 Ti at 2.63 Å, 6 Mn at 3.03 Å
Volume 55.8 Å³ per formula unit, formation energy -0.458 eV/atom
Same arrangement of atoms: MgGdAg2, MgTm2Ir, Tm2PdPt, RbNa2Sb

KMgNi2H3Se2O10
Space group P1 (No. 1), 19 atoms in the conventional cell
Cell: a = 5.820 Å, b = 5.848 Å, c = 7.502 Å, α = 68.33 °, β = 69.08 °, γ = 68.29 °
K ×1; neighbours 10 O at 2.54–3.33 Å
Mg ×1; neighbours 4 O at 1.95–1.98 Å
Ni ×1; neighbours 6 O at 1.99–2.26 Å
Ni ×1; neighbours 6 O at 1.97–2.26 Å
H ×1; neighbours 1 O at 0.96 Å
H ×1; neighbours 1 O at 0.97 Å
H ×1; neighbours 1 O at 1.00 Å
Se ×1; neighbours 4 O at 1.68–1.80 Å, 1 Se at 2.72 Å
Se ×1; neighbours 4 O at 1.68–1.79 Å, 1 Se at 2.72 Å
O ×1; neighbours 1 Se at 1.72 Å, 1 Mg at 1.95 Å, 2 K at 2.94–3.31 Å
O ×1; neighbours 1 Se at 1.72 Å, 1 Mg at 1.98 Å, 2 K at 3.10–3.33 Å
O ×1; neighbours 1 Se at 1.80 Å, 1 Mg at 1.96 Å, 1 Ni at 1.97 Å, 1 K at 3.29 Å
O ×1; neighbours 1 Se at 1.68 Å, 1 Ni at 2.01 Å, 1 K at 2.59 Å
O ×1; neighbours 1 Se at 1.68 Å, 1 Ni at 2.01 Å, 1 K at 2.54 Å
O ×1; neighbours 1 Se at 1.79 Å, 1 Mg at 1.98 Å, 1 Ni at 1.99 Å, 1 K at 3.15 Å
O ×1; neighbours 1 H at 0.96 Å, 2 Ni at 2.01–2.04 Å
O ×1; neighbours 2 H at 0.97–1.00 Å, 2 Ni at 2.26 Å
O ×1; neighbours 1 Se at 1.76 Å, 2 Ni at 2.08–2.11 Å, 1 K at 2.67 Å
O ×1; neighbours 1 Se at 1.74 Å, 2 Ni at 2.13–2.17 Å, 1 K at 2.78 Å
Volume 213.2 Å³ per formula unit, formation energy -1.181 eV/atom

* * *

Crystal structure (±0.7 kcal/mol per atom)

MgVO2
Space group R3m (No. 160), 12 atoms in the conventional cell
Cell: a = 2.929 Å, c = 15.710 Å
Mg ×3; neighbours 6 O at 2.10–2.15 Å
V ×3; neighbours 6 O at 2.15 Å
O ×3; neighbours 3 Mg at 2.10 Å, 3 V at 2.15 Å
O ×3; neighbours 3 Mg at 2.15 Å, 3 V at 2.16 Å
Volume 38.9 Å³ per formula unit, formation energy -222 kcal/mol